Crystal structures (calculated, ±1.2 kcal/mol per atom)

### Rb2InCl5O
Space group Pnma (No. 62), 36 atoms in the conventional cell
Cell: a = 13.668 Å, b = 10.397 Å, c = 6.970 Å
Rb ×8; neighbours 1 O at 2.89 Å, 10 Cl at 3.38–3.66 Å
In ×4; neighbours 1 O at 2.11 Å, 5 Cl at 2.41–2.98 Å
Cl ×4; neighbours 1 O at 1.70 Å, 1 In at 2.98 Å, 4 Rb at 3.38–3.66 Å
Cl ×4; neighbours 1 In at 2.41 Å, 4 Rb at 3.44–3.59 Å
Cl ×4; neighbours 1 In at 2.43 Å, 4 Rb at 3.41–3.56 Å
Cl ×8; neighbours 1 In at 2.47 Å, 4 Rb at 3.39–3.56 Å
O ×4; neighbours 1 Cl at 1.70 Å, 1 In at 2.11 Å, 2 Rb at 2.89 Å
Volume 247.6 Å³ per formula unit, formation energy -330 kcal/mol

### MgY4Pt
Space group F-43m (No. 216), 96 atoms in the conventional cell
Cell: a = 13.786 Å
Y ×16; neighbours 3 Pt at 2.85 Å, 3 Mg at 3.47 Å, 9 Y at 3.54–3.85 Å
Y ×24; neighbours 2 Pt at 2.85 Å, 2 Mg at 3.55 Å, 10 Y at 3.66–3.68 Å
Y ×24; neighbours 2 Mg at 3.33 Å, 2 Pt at 3.54 Å, 10 Y at 3.54–3.66 Å
Mg ×16; neighbours 3 Mg at 3.10 Å, 9 Y at 3.33–3.55 Å
Pt ×16; neighbours 9 Y at 2.85–3.54 Å
Volume 163.8 Å³ per formula unit, formation energy -71 kcal/mol

### TmPaO4
Space group I4_1/amd (No. 141), 24 atoms in the conventional cell
Cell: a = 5.312 Å, c = 10.633 Å
Tm ×4; neighbours 8 O at 2.32 Å
Pa ×4; neighbours 8 O at 2.28 Å
O ×16; neighbours 2 Pa at 2.28 Å, 2 Tm at 2.32 Å
Volume 75.0 Å³ per formula unit, formation energy -565 kcal/mol

Crystal structures (±0.05 eV per atom)

### NaZnSO4F
Space group C2/c (No. 15), 32 atoms in the conventional cell
Cell: a = 6.613 Å, b = 8.583 Å, c = 7.060 Å, β = 114.12 °
Na ×4 at 0.5000 0.1647 0.7500; neighbours 1 F at 2.14 Å, 6 O at 2.40–2.76 Å
Zn ×4 at 0.5000 0.5000 0.5000; neighbours 2 F at 1.91 Å, 4 O at 2.14 Å
S ×4 at 0.5000 0.8200 0.7500; neighbours 4 O at 1.47 Å
O ×8 at 0.6064 0.7217 0.6449; neighbours 1 S at 1.48 Å, 1 Zn at 2.14 Å, 2 Na at 2.45–2.76 Å
O ×8 at 0.3348 0.9216 0.5949; neighbours 1 S at 1.47 Å, 1 Zn at 2.14 Å, 1 Na at 2.40 Å
F ×4 at 0.5000 0.4142 0.7500; neighbours 2 Zn at 1.91 Å, 1 Na at 2.14 Å
Volume 91.4 Å³ per formula unit, formation energy -16.60 eV per formula unit

### AgErW2O8
Space group C2/m (No. 12), 48 atoms in the conventional cell
Cell: a = 9.812 Å, b = 10.630 Å, c = 7.167 Å, β = 126.87 °
Er ×4 at 0.0000 0.3073 0.0000; neighbours 8 O at 2.27–2.47 Å
Ag ×4 at 0.8132 0.5000 0.4826; neighbours 6 O at 2.33–2.73 Å
W ×4 at 0.7071 0.5000 0.9695; neighbours 6 O at 1.77–2.13 Å
W ×4 at 0.0000 0.8338 0.5000; neighbours 6 O at 1.77–2.19 Å
O ×4 at 0.4778 0.5000 0.6613; neighbours 3 W at 1.99–2.19 Å, 1 Ag at 2.38 Å
O ×8 at 0.6699 0.6307 0.0877; neighbours 1 W at 1.77 Å, 1 Er at 2.33 Å, 1 Ag at 2.67 Å
O ×4 at 0.0586 0.5000 0.8672; neighbours 1 W at 1.85 Å, 1 Ag at 2.33 Å, 2 Er at 2.47 Å
O ×8 at 0.2733 0.6250 0.2458; neighbours 2 W at 1.90–2.13 Å, 1 Er at 2.27 Å
O ×8 at 0.0487 0.7334 0.3510; neighbours 1 W at 1.77 Å, 1 Er at 2.30 Å, 1 Ag at 2.73 Å
Volume 149.5 Å³ per formula unit, formation energy -29.28 eV per formula unit

### MgPb2TmSbO6
Space group R3 (No. 146), 33 atoms in the conventional cell
Cell: a = 5.496 Å, c = 20.721 Å
Tm ×3 at 0.0000 0.0000 0.9898; neighbours 6 O at 2.18–2.28 Å
Mg ×3 at 0.6667 0.3333 0.6791; neighbours 6 O at 2.12–2.17 Å
Sb ×3 at 0.6667 0.3333 0.9075; neighbours 3 O at 1.94 Å
Pb ×3 at 0.3333 0.6667 0.8076; neighbours 3 O at 2.28 Å
Pb ×3 at 0.0000 0.0000 0.7738; neighbours 3 O at 2.21 Å
O ×9 at 0.3728 0.3673 0.9517; neighbours 1 Sb at 1.94 Å, 1 Mg at 2.17 Å, 1 Tm at 2.18 Å
O ×9 at 0.0185 0.3793 0.7318; neighbours 1 Mg at 2.12 Å, 2 Pb at 2.21–2.28 Å, 1 Tm at 2.28 Å
Volume 180.7 Å³ per formula unit, formation energy -23.01 eV per formula unit

### Ho2Zn17
Space group R-3m (No. 166), 57 atoms in the conventional cell
Cell: a = 8.905 Å, c = 13.065 Å
Ho ×6 at 0.3333 0.6667 0.3318; neighbours 19 Zn at 3.07–3.42 Å, 1 Ho at 4.32 Å
Zn ×18 at 0.1714 0.3427 0.1808; neighbours 9 Zn at 2.53–2.85 Å, 3 Ho at 3.18–3.42 Å
Zn ×6 at 0.3333 0.6667 0.7666; neighbours 13 Zn at 2.61–2.96 Å, 1 Ho at 3.07 Å
Zn ×9 at 0.1667 0.3333 0.8333; neighbours 10 Zn at 2.57–2.71 Å, 2 Ho at 3.38 Å
Zn ×18 at 0.7015 0.0000 0.0000; neighbours 10 Zn at 2.57–2.96 Å, 2 Ho at 3.13 Å
Volume 299.1 Å³ per formula unit, formation energy -4.64 eV per formula unit
Same arrangement of atoms: Dy2Zn17, Ba2Mg17, Tb2Zn17, Nd2Zn17

### Sr3Co2O6
Space group R-3c (No. 167), 66 atoms in the conventional cell
Cell: a = 9.474 Å, c = 10.554 Å
Sr ×18 at 0.0362 0.3333 0.5833; neighbours 8 O at 2.47–2.64 Å
Co ×6 at 0.0000 0.0000 0.5000; neighbours 6 O at 1.93 Å
Co ×6 at 0.0000 0.0000 0.2500; neighbours 6 O at 2.06 Å
O ×36 at 0.1467 0.9799 0.3844; neighbours 2 Co at 1.93–2.06 Å, 4 Sr at 2.47–2.64 Å
Volume 136.7 Å³ per formula unit, formation energy -25.63 eV per formula unit
Same arrangement of atoms: Ba3Cr2S6, Ca6Te3N2

### LiTi2O4
Space group P2_1/m (No. 11), 28 atoms in the conventional cell
Cell: a = 8.126 Å, b = 3.811 Å, c = 8.903 Å, β = 90.34 °
Li ×2 at 0.4951 0.2500 0.5970; neighbours 5 O at 1.95–2.14 Å
Li ×2 at 0.7509 0.7500 0.0979; neighbours 5 O at 1.95–2.03 Å
Ti ×2 at 0.7762 0.2500 0.3722; neighbours 6 O at 1.83–2.22 Å, 1 Ti at 2.86 Å
Ti ×2 at 0.2424 0.2500 0.3562; neighbours 6 O at 1.95–2.14 Å, 2 Ti at 2.70–2.77 Å
Ti ×2 at 0.4853 0.2500 0.1390; neighbours 6 O at 1.90–2.15 Å, 1 Ti at 2.77 Å
Ti ×2 at 0.0126 0.2500 0.1361; neighbours 6 O at 1.94–2.15 Å, 2 Ti at 2.70–2.86 Å
O ×2 at 0.7395 0.2500 0.6014; neighbours 3 Ti at 1.95–2.06 Å, 1 Li at 1.99 Å
O ×2 at 0.2542 0.2500 0.5962; neighbours 3 Ti at 1.94–2.14 Å, 1 Li at 1.96 Å
O ×2 at 0.0009 0.2500 0.3602; neighbours 3 Ti at 1.83–2.00 Å
O ×2 at 0.5030 0.2500 0.3568; neighbours 3 Ti at 1.94–2.22 Å, 3 Li at 1.95–2.14 Å
O ×2 at 0.7492 0.2500 0.1604; neighbours 3 Ti at 1.90–2.15 Å, 2 Li at 1.99 Å
O ×2 at 0.2519 0.2500 0.1301; neighbours 3 Ti at 1.90–2.02 Å, 1 Li at 2.03 Å
O ×2 at 0.5085 0.7500 0.1014; neighbours 3 Ti at 1.94–2.14 Å, 1 Li at 1.97 Å
O ×2 at 0.9911 0.7500 0.1001; neighbours 3 Ti at 1.94–2.10 Å, 1 Li at 1.95 Å
Volume 68.9 Å³ per formula unit, formation energy -21.47 eV per formula unit